## Crystal structure (computed, machine-learned potential, ±0.05 eV/atom)

H4N2O3
Space group P4_2 (No. 77), 72 atoms in the conventional cell
Cell: a = 7.846 Å, c = 9.772 Å
H ×4; neighbours 1 N at 1.02 Å
H ×4; neighbours 1 N at 1.03 Å
H ×4; neighbours 1 N at 1.03 Å
H ×4; neighbours 1 N at 1.03 Å
H ×4; neighbours 1 N at 1.02 Å
H ×4; neighbours 1 N at 1.03 Å
H ×4; neighbours 1 N at 1.03 Å
H ×4; neighbours 1 N at 1.03 Å
N ×2; neighbours 4 H at 1.02 Å
N ×2; neighbours 4 H at 1.03 Å
N ×2; neighbours 4 H at 1.02 Å
N ×2; neighbours 4 H at 1.03 Å
N ×4; neighbours 3 O at 1.23–1.26 Å
N ×4; neighbours 3 O at 1.24–1.26 Å
O ×4; neighbours 1 N at 1.23 Å
O ×4; neighbours 1 N at 1.26 Å
O ×4; neighbours 1 N at 1.26 Å
O ×4; neighbours 1 N at 1.24 Å
O ×4; neighbours 1 N at 1.24 Å
O ×4; neighbours 1 N at 1.26 Å
Volume 75.2 Å³ per formula unit, formation energy −0.508 eV/atom

## Crystal structures (±1.2 kcal/mol per atom)

CsMo2P2O11
Space group P2_1/c (No. 14), 64 atoms in the conventional cell
Cell: a = 9.930 Å, b = 8.647 Å, c = 11.594 Å, β = 104.42 °
Cs ×4 at 0.4062 0.2345 0.9294
Mo ×4 at 0.1209 0.2570 0.6147
Mo ×4 at 0.6927 0.2244 0.7270
P ×4 at 0.0257 0.0793 0.8365
P ×4 at 0.7908 0.0863 0.4888
O ×4 at 0.2696 0.3488 0.6800
O ×4 at 0.1165 0.1207 0.7523
O ×4 at 0.9957 0.4046 0.6713
O ×4 at 0.2141 0.0834 0.5468
O ×4 at 0.1035 0.3737 0.4613
O ×4 at 0.9353 0.1500 0.5264
O ×4 at 0.5407 0.1336 0.7242
O ×4 at 0.6528 0.3864 0.6429
O ×4 at 0.8847 0.1615 0.8007
O ×4 at 0.7009 0.3180 0.8845
O ×4 at 0.7139 0.0935 0.5892
Volume 241.0 Å³ per formula unit, formation energy -850 kcal/mol

LiSr4Cu3Mn2S4O4
Space group C2 (No. 5), 36 atoms in the conventional cell
Cell: a = 5.881 Å, b = 16.814 Å, c = 5.882 Å, β = 93.45 °
Sr ×4 at 0.2448 0.1513 0.7459
Sr ×4 at 0.2085 0.8448 0.2923
Li ×2 at 0.5000 0.8578 0.0000
Mn ×4 at 0.2498 0.2379 0.2440
Cu ×2 at 0.5000 0.0079 0.0000
Cu ×2 at 0.5000 0.0025 0.5000
Cu ×2 at 0.0000 0.0020 0.0000
S ×4 at 0.2559 0.9265 0.7547
S ×4 at 0.2561 0.0789 0.2427
O ×2 at 0.5000 0.7530 0.0000
O ×2 at 0.5000 0.2486 0.5000
O ×2 at 0.0000 0.7511 0.0000
O ×2 at 0.0000 0.2481 0.5000
Volume 290.3 Å³ per formula unit, formation energy -746 kcal/mol

NaNb7V2O14
Space group P6_3/mmc (No. 194), 48 atoms in the conventional cell
Cell: a = 5.981 Å, c = 18.104 Å
Na ×2 at 0.0000 0.0000 0.7500
Nb ×2 at 0.3333 0.6667 0.7500
Nb ×12 at 0.1543 0.8457 0.5640
V ×4 at 0.6667 0.3333 0.6768
O ×12 at 0.3299 0.1649 0.6284
O ×4 at 0.6667 0.3333 0.1376
O ×6 at 0.5146 0.4854 0.7500
O ×6 at 0.0000 0.5000 0.5000
Volume 280.4 Å³ per formula unit, formation energy -1408 kcal/mol

NaTlO2
Space group R-3m (No. 166), 12 atoms in the conventional cell
Cell: a = 3.337 Å, c = 16.375 Å
Na ×3 at 0.6667 0.3333 0.8333
Tl ×3 at 0.3333 0.6667 0.6667
O ×6 at 0.0000 0.0000 0.7412
Volume 52.6 Å³ per formula unit, formation energy -118 kcal/mol

H8AsNO4
Space group C2 (No. 5), 56 atoms in the conventional cell
Cell: a = 10.528 Å, b = 8.134 Å, c = 7.526 Å, β = 130.34 °
As ×2 at 0.0000 0.0794 0.5000
As ×2 at 0.5000 0.7000 0.0000
H ×4 at 0.1010 0.6765 0.1311
H ×4 at 0.0311 0.8224 0.9215
H ×4 at 0.8969 0.5855 0.4106
H ×4 at 0.9980 0.4383 0.3860
H ×4 at 0.8316 0.3853 0.9965
H ×4 at 0.7371 0.6808 0.4201
H ×4 at 0.6277 0.3462 0.7018
H ×4 at 0.2329 0.4589 0.3684
N ×2 at 0.5000 0.0104 0.5000
N ×2 at 0.0000 0.7492 0.0000
O ×4 at 0.2672 0.5733 0.3908
O ×4 at 0.0676 0.9265 0.7222
O ×4 at 0.7342 0.7325 0.2985
O ×4 at 0.9425 0.3442 0.1218
Volume 122.8 Å³ per formula unit, formation energy -285 kcal/mol

NbP2O7
Space group P2_1/c (No. 14), 40 atoms in the conventional cell
Cell: a = 8.298 Å, b = 8.291 Å, c = 8.263 Å, β = 91.54 °
Nb ×2 at 0.5000 0.0000 0.5000
Nb ×2 at 0.0000 0.5000 0.5000
P ×4 at 0.8913 0.1134 0.6027
P ×4 at 0.6104 0.6061 0.6135
O ×4 at 0.7815 0.5589 0.5889
O ×4 at 0.5814 0.7808 0.5808
O ×4 at 0.5583 0.5618 0.7828
O ×2 at 0.5000 0.0000 0.0000
O ×4 at 0.7238 0.3912 0.0295
O ×4 at 0.9667 0.2200 0.0812
O ×4 at 0.1016 0.9400 0.2237
O ×2 at 0.0000 0.0000 0.5000
Volume 142.1 Å³ per formula unit, formation energy -584 kcal/mol

Mg14CrC
Space group Cm (No. 8), 32 atoms in the conventional cell
Cell: a = 10.842 Å, b = 6.227 Å, c = 11.650 Å, β = 117.58 °
Mg ×2 at 0.0149 0.5000 0.8607
Mg ×2 at 0.7689 0.0000 0.3706
Mg ×4 at 0.7698 0.7528 0.8707
Mg ×4 at 0.5192 0.7499 0.3682
Mg ×4 at 0.8050 0.7575 0.6172
Mg ×4 at 0.5590 0.2544 0.1114
Mg ×2 at 0.5616 0.5000 0.6330
Mg ×2 at 0.3033 0.0000 0.1116
Mg ×2 at 0.5504 0.0000 0.6056
Mg ×2 at 0.3135 0.5000 0.1253
Cr ×2 at 0.0193 0.0000 0.8718
C ×2 at 0.6594 0.0000 0.4869
Volume 348.6 Å³ per formula unit, formation energy 60 kcal/mol

Na2FeSi6O15
Space group P2_1/c (No. 14), 96 atoms in the conventional cell
Cell: a = 10.882 Å, b = 9.987 Å, c = 13.746 Å, β = 127.90 °
Na ×4 at 0.0554 0.2336 0.5240
Na ×4 at 0.6651 0.2478 0.5801
Fe ×4 at 0.6685 0.2404 0.8332
Si ×4 at 0.3545 0.2962 0.8022
Si ×4 at 0.6344 0.6919 0.9584
Si ×4 at 0.8766 0.4665 0.3106
Si ×4 at 0.1274 0.9592 0.4214
Si ×4 at 0.2424 0.4858 0.4868
Si ×4 at 0.7661 0.5041 0.7484
O ×4 at 0.2767 0.1537 0.7356
O ×4 at 0.7125 0.8337 0.9625
O ×4 at 0.2204 0.4021 0.7050
O ×4 at 0.7698 0.5864 0.9952
O ×4 at 0.4689 0.6589 0.8358
O ×4 at 0.5178 0.3239 0.8307
O ×4 at 0.3270 0.8872 0.7464
O ×4 at 0.6540 0.0962 0.9092
O ×4 at 0.8400 0.1664 0.8533
O ×4 at 0.1618 0.8228 0.4909
O ×4 at 0.0578 0.5024 0.4177
O ×4 at 0.9513 0.0125 0.3559
O ×4 at 0.8455 0.0642 0.6817
O ×4 at 0.7283 0.0088 0.1144
O ×4 at 0.6173 0.6983 0.0683
Volume 294.7 Å³ per formula unit, formation energy -1530 kcal/mol